## Crystal structures (computed, machine-learned potential, ±1.2 kcal/mol per atom)

### Na2CaPb3C5O15
Space group Cc (No. 9), 104 atoms in the conventional cell
Cell: a = 10.439 Å, b = 18.192 Å, c = 6.578 Å, β = 91.66 °
Na ×4 at 0.5009 0.9772 0.8057; neighbours 8 O at 2.32–2.91 Å
Na ×4 at 0.7158 0.7636 0.8187; neighbours 8 O at 2.31–2.88 Å
Ca ×4 at 0.2871 0.7620 0.8309; neighbours 8 O at 2.34–2.58 Å
Pb ×4 at 0.4970 0.6536 0.5038; neighbours 10 O at 2.60–2.81 Å
Pb ×4 at 0.2405 0.9231 0.4893; neighbours 10 O at 2.56–2.93 Å
Pb ×4 at 0.7553 0.9252 0.5046; neighbours 10 O at 2.55–2.84 Å
C ×4 at 0.9996 0.6689 0.0019; neighbours 3 O at 1.29 Å
C ×4 at 0.9992 0.9990 0.3493; neighbours 3 O at 1.28 Å
C ×4 at 0.5026 0.7037 0.0550; neighbours 3 O at 1.27–1.29 Å
C ×4 at 0.3069 0.8981 0.0449; neighbours 3 O at 1.27–1.30 Å
C ×4 at 0.6929 0.8969 0.0496; neighbours 3 O at 1.26–1.30 Å
O ×4 at 0.2388 0.8470 0.1274; neighbours 1 C at 1.30 Å, 1 Na at 2.39 Å, 1 Ca at 2.55 Å, 2 Pb at 2.63–2.75 Å
O ×4 at 0.6627 0.9564 0.1467; neighbours 1 C at 1.30 Å, 2 Na at 2.35–2.79 Å, 2 Pb at 2.55–2.58 Å
O ×4 at 0.6065 0.6880 0.1572; neighbours 1 C at 1.29 Å, 1 Ca at 2.36 Å, 2 Pb at 2.65–2.71 Å, 1 Na at 2.88 Å
O ×4 at 0.3925 0.6940 0.1364; neighbours 1 C at 1.29 Å, 1 Na at 2.36 Å, 1 Ca at 2.58 Å, 2 Pb at 2.72 Å
O ×4 at 0.7613 0.8475 0.1463; neighbours 1 C at 1.30 Å, 1 Ca at 2.34 Å, 2 Pb at 2.66–2.75 Å, 1 Na at 2.67 Å
O ×4 at 0.3318 0.9576 0.1450; neighbours 1 C at 1.29 Å, 2 Na at 2.35–2.91 Å, 2 Pb at 2.56 Å
O ×4 at 1.0000 0.5983 0.9928; neighbours 1 C at 1.29 Å, 2 Na at 2.47–2.52 Å, 2 Pb at 2.70–2.74 Å
O ×4 at 0.8924 0.7039 0.0165; neighbours 1 C at 1.29 Å, 1 Ca at 2.45 Å, 1 Na at 2.48 Å, 2 Pb at 2.80 Å
O ×4 at 0.1057 0.7049 0.9957; neighbours 1 C at 1.29 Å, 1 Ca at 2.44 Å, 1 Na at 2.45 Å, 2 Pb at 2.81–2.84 Å
O ×4 at 0.4998 0.5715 0.8419; neighbours 1 C at 1.28 Å, 3 Pb at 2.67–2.80 Å
O ×4 at 0.1052 0.9650 0.8554; neighbours 1 C at 1.29 Å, 3 Pb at 2.62–2.93 Å
O ×4 at 0.8922 0.9659 0.8604; neighbours 1 C at 1.29 Å, 3 Pb at 2.60–2.81 Å
O ×4 at 0.5067 0.7289 0.8752; neighbours 1 C at 1.27 Å, 1 Na at 2.31 Å, 1 Ca at 2.38 Å, 1 Pb at 2.80 Å
O ×4 at 0.3482 0.8881 0.8677; neighbours 1 C at 1.27 Å, 1 Na at 2.32 Å, 1 Ca at 2.39 Å, 1 Pb at 2.78 Å
O ×4 at 0.6582 0.8874 0.8670; neighbours 1 C at 1.26 Å, 2 Na at 2.34 Å, 1 Pb at 2.71 Å
Volume 312.1 Å³ per formula unit, formation energy -1078 kcal/mol

### CuAlO4F
Space group P-1 (No. 2), 14 atoms in the conventional cell
Cell: a = 2.821 Å, b = 5.067 Å, c = 11.528 Å, α = 98.45 °, β = 92.26 °, γ = 106.00 °
Al ×1 at 0.5000 0.0000 0.5000; neighbours 4 F at 1.81–1.87 Å, 2 O at 1.86 Å
Al ×1 at 0.0000 0.0000 0.0000; neighbours 6 O at 1.84–1.90 Å
Cu ×2 at 0.3618 0.6578 0.1765; neighbours 5 O at 1.85–2.09 Å
O ×2 at 0.6603 0.2464 0.6418; neighbours 1 Al at 1.86 Å, 1 Cu at 2.09 Å
O ×2 at 0.9659 0.8812 0.1438; neighbours 1 Al at 1.84 Å, 2 Cu at 1.85 Å
O ×2 at 0.6329 0.2533 0.0507; neighbours 1 O at 1.45 Å, 2 Al at 1.90 Å
O ×2 at 0.7226 0.3871 0.1724; neighbours 1 O at 1.45 Å, 2 Cu at 1.92–1.94 Å
F ×2 at 0.9017 0.8139 0.5536; neighbours 2 Al at 1.81–1.87 Å
Volume 78.1 Å³ per formula unit, formation energy -206 kcal/mol

### K4Sr2SnAs4
Space group P6_3cm (No. 185), 66 atoms in the conventional cell
Cell: a = 17.965 Å, c = 7.638 Å
K ×12 at 0.4761 0.8175 0.8118; neighbours 4 As at 3.20–3.51 Å, 8 K at 3.64–4.77 Å, 2 Sr at 3.84–3.94 Å, 1 Sn at 4.12 Å
K ×6 at 0.1338 0.0000 0.2930; neighbours 4 As at 3.17–3.35 Å, 4 Sr at 3.71–4.01 Å, 6 K at 4.16–4.51 Å, 1 Sn at 4.20 Å
K ×6 at 0.4703 0.0000 0.6202; neighbours 5 As at 3.39–3.77 Å, 6 K at 3.64–3.97 Å, 2 Sn at 3.67–3.82 Å, 2 Sr at 4.37 Å
Sr ×12 at 0.6698 0.8591 0.1178; neighbours 6 As at 3.16–3.73 Å, 2 Sn at 3.53–3.88 Å, 5 K at 3.71–4.37 Å, 3 Sr at 3.92–4.38 Å
Sn ×6 at 0.6680 0.0000 0.5008; neighbours 4 As at 2.61–2.64 Å, 4 Sr at 3.53–3.88 Å, 5 K at 3.67–4.20 Å
As ×6 at 0.1942 0.0000 0.8823; neighbours 1 Sn at 2.64 Å, 3 K at 3.17–3.32 Å, 4 Sr at 3.20–3.53 Å
As ×6 at 0.0000 0.6812 0.8453; neighbours 1 Sn at 2.64 Å, 4 Sr at 3.20–3.73 Å, 4 K at 3.35–3.51 Å
As ×12 at 0.4628 0.3186 0.3947; neighbours 1 Sn at 2.61 Å, 2 Sr at 3.16–3.34 Å, 5 K at 3.20–3.77 Å
Volume 355.8 Å³ per formula unit, formation energy -203 kcal/mol